Relaxed crystal structure (calculated, machine-learned potential, ±0.7 kcal/mol per atom)

### Li4Co2MnO7
Space group P-1 (No. 2), 28 atoms in the conventional cell
Cell: a = 4.863 Å, b = 5.681 Å, c = 8.475 Å, α = 91.05 °, β = 95.60 °, γ = 106.44 °
Li ×2 at 0.4192 0.8532 0.3607; neighbours 6 O at 1.98–2.16 Å
Li ×2 at 0.2835 0.5733 0.0719; neighbours 6 O at 1.98–2.10 Å
Li ×2 at 0.8668 0.7120 0.2182; neighbours 6 O at 2.05–2.15 Å
Li ×1 at 0.0000 0.0000 0.5000; neighbours 6 O at 2.07–2.11 Å
Li ×1 at 0.0000 0.5000 0.5000; neighbours 6 O at 2.02 Å
Mn ×2 at 0.5707 0.6419 0.6421; neighbours 6 O at 1.88–1.93 Å, 1 Mn at 2.79 Å
Co ×2 at 0.2856 0.0708 0.0711; neighbours 6 O at 1.89–1.94 Å
Co ×2 at 0.1430 0.7855 0.7855; neighbours 6 O at 1.90–1.92 Å
O ×2 at 0.6882 0.6631 0.4347; neighbours 2 Mn at 1.89 Å, 4 Li at 1.98–2.10 Å
O ×2 at 0.5677 0.3730 0.1517; neighbours 2 Co at 1.91–1.93 Å, 1 Mn at 1.93 Å, 3 Li at 2.09 Å
O ×2 at 0.1467 0.5119 0.2835; neighbours 1 Mn at 1.89 Å, 1 Co at 1.91 Å, 4 Li at 1.98–2.07 Å
O ×2 at 0.9932 0.2251 0.0084; neighbours 3 Co at 1.90–1.92 Å, 3 Li at 2.08–2.10 Å
O ×2 at 0.4218 0.0841 0.8687; neighbours 3 Co at 1.89–1.92 Å, 3 Li at 2.08–2.16 Å
O ×2 at 0.8537 0.9433 0.7217; neighbours 2 Co at 1.91–1.94 Å, 1 Mn at 1.93 Å, 3 Li at 2.06 Å
O ×2 at 0.2982 0.8129 0.5871; neighbours 1 Mn at 1.88 Å, 1 Co at 1.90 Å, 4 Li at 2.01–2.11 Å
Volume 111.6 Å³ per formula unit, formation energy -628 kcal/mol


Relaxed crystal structures

### Li4Co2MnO7
Space group Cm (No. 8), 56 atoms in the conventional cell
Cell: a = 18.924 Å, b = 2.816 Å, c = 9.464 Å, β = 115.54 °
Li ×2 at 0.9103 0.0000 0.2093; neighbours 6 O at 1.92–2.35 Å
Li ×2 at 0.7186 0.5000 0.3484; neighbours 6 O at 1.89–2.24 Å
Li ×2 at 0.5002 0.0000 0.4900; neighbours 6 O at 1.96–2.18 Å
Li ×2 at 0.7789 0.0000 0.6368; neighbours 6 O at 2.01–2.21 Å
Li ×2 at 0.5793 0.5000 0.7828; neighbours 6 O at 1.90–2.23 Å
Li ×2 at 0.8479 0.5000 0.9301; neighbours 6 O at 1.89–2.24 Å
Li ×2 at 0.6631 0.0000 0.0808; neighbours 6 O at 1.88–2.37 Å
Li ×2 at 0.7843 0.5000 0.1482; neighbours 6 O at 2.01–2.09 Å
Mn ×2 at 0.5021 0.5000 0.0059; neighbours 6 O at 1.87–1.97 Å, 2 Mn at 2.82 Å
Mn ×2 at 0.9286 0.5000 0.7111; neighbours 6 O at 1.85–1.96 Å, 2 Mn at 2.82 Å
Co ×2 at 0.5714 0.0000 0.2879; neighbours 6 O at 1.89–1.95 Å
Co ×2 at 0.8559 0.0000 0.4251; neighbours 6 O at 1.84–2.04 Å
Co ×2 at 0.6420 0.5000 0.5708; neighbours 6 O at 1.90 Å
Co ×2 at 0.7161 0.0000 0.8603; neighbours 6 O at 1.82–1.99 Å
O ×2 at 0.9708 0.5000 0.1035; neighbours 2 Mn at 1.91 Å, 1 Co at 1.95 Å, 3 Li at 2.19–2.30 Å
O ×2 at 0.7562 0.0000 0.2666; neighbours 1 Co at 1.84 Å, 5 Li at 1.88–2.01 Å
O ×2 at 0.5433 0.5000 0.3888; neighbours 3 Co at 1.90–1.92 Å, 3 Li at 2.06–2.35 Å
O ×2 at 0.8308 0.5000 0.5430; neighbours 1 Mn at 1.85 Å, 2 Co at 1.98 Å, 3 Li at 2.12 Å
O ×2 at 0.6133 0.0000 0.6730; neighbours 3 Co at 1.91–1.99 Å, 3 Li at 2.01–2.09 Å
O ×2 at 0.9013 0.0000 0.8187; neighbours 3 Mn at 1.93–1.97 Å, 3 Li at 2.21–2.24 Å
O ×2 at 0.6818 0.5000 0.9503; neighbours 2 Co at 1.90 Å, 4 Li at 1.90–2.03 Å
O ×2 at 0.8903 0.5000 0.3374; neighbours 2 Co at 1.89 Å, 4 Li at 1.96–2.03 Å
O ×2 at 0.6687 0.0000 0.4662; neighbours 3 Co at 1.89–1.91 Å, 3 Li at 2.01–2.24 Å
O ×2 at 0.9612 0.0000 0.6182; neighbours 2 Mn at 1.90 Å, 1 Co at 2.04 Å, 3 Li at 2.10–2.18 Å
O ×2 at 0.7413 0.5000 0.7477; neighbours 3 Co at 1.90–1.95 Å, 3 Li at 2.01–2.06 Å
O ×2 at 0.5294 0.0000 0.8982; neighbours 3 Mn at 1.93–1.96 Å, 3 Li at 2.23–2.37 Å
O ×2 at 0.8145 0.0000 0.0198; neighbours 1 Co at 1.82 Å, 5 Li at 1.89–2.09 Å
O ×2 at 0.5988 0.5000 0.1810; neighbours 1 Mn at 1.87 Å, 2 Co at 1.93 Å, 3 Li at 2.13–2.32 Å
Volume 113.8 Å³ per formula unit, formation energy -599 kcal/mol

### Li4Co3MnO8
Space group P2/m (No. 10), 16 atoms in the conventional cell
Cell: a = 4.940 Å, b = 5.606 Å, c = 5.005 Å, β = 110.26 °
Li ×2 at 0.5000 0.2493 0.0000; neighbours 6 O at 2.08–2.16 Å
Li ×1 at 0.0000 0.0000 0.0000; neighbours 6 O at 2.06–2.15 Å
Li ×1 at 0.0000 0.5000 0.0000; neighbours 6 O at 1.99–2.09 Å
Mn ×1 at 0.5000 0.5000 0.5000; neighbours 6 O at 1.94–2.10 Å
Co ×2 at 0.0000 0.2503 0.5000; neighbours 6 O at 1.92 Å
Co ×1 at 0.5000 0.0000 0.5000; neighbours 6 O at 1.91–1.94 Å
O ×4 at 0.7454 0.2465 0.7181; neighbours 2 Co at 1.91–1.93 Å, 1 Mn at 1.94 Å, 3 Li at 2.06–2.16 Å
O ×2 at 0.2434 0.0000 0.7181; neighbours 3 Co at 1.92–1.94 Å, 3 Li at 2.08–2.15 Å
O ×2 at 0.2224 0.5000 0.7367; neighbours 2 Co at 1.92 Å, 3 Li at 1.99–2.08 Å, 1 Mn at 2.10 Å
Volume 130.0 Å³ per formula unit, formation energy -682 kcal/mol

### Li3CoMnO5
Space group Cm (No. 8), 40 atoms in the conventional cell
Cell: a = 23.642 Å, b = 2.836 Å, c = 5.105 Å, β = 93.05 °
Li ×2 at 0.6929 0.0000 0.8941; neighbours 6 O at 2.01–2.22 Å
Li ×2 at 0.5881 0.5000 0.7113; neighbours 6 O at 1.87–2.37 Å
Li ×2 at 0.9981 0.5000 0.4998; neighbours 6 O at 2.05–2.38 Å
Li ×2 at 0.9087 0.0000 0.3322; neighbours 5 O at 1.88–2.25 Å
Li ×2 at 0.8031 0.5000 0.0724; neighbours 6 O at 1.99–2.23 Å
Li ×2 at 0.5065 0.5000 0.0079; neighbours 6 O at 1.96–2.19 Å
Mn ×2 at 0.8003 0.0000 0.5821; neighbours 6 O at 1.81–2.02 Å
Mn ×2 at 0.6977 0.5000 0.3904; neighbours 6 O at 1.85–1.98 Å
Co ×2 at 0.5981 0.0000 0.2054; neighbours 6 O at 1.82–2.08 Å
Co ×2 at 0.9111 0.5000 0.8445; neighbours 5 O at 1.74–2.15 Å
O ×2 at 0.7506 0.5000 0.7050; neighbours 3 Mn at 1.96–1.98 Å, 3 Li at 2.19–2.22 Å
O ×2 at 0.6555 0.0000 0.5286; neighbours 2 Mn at 1.89 Å, 3 Li at 2.02–2.36 Å, 1 Co at 2.08 Å
O ×2 at 0.5572 0.5000 0.3444; neighbours 2 Co at 1.88 Å, 4 Li at 1.97–2.17 Å
O ×2 at 0.9450 0.5000 0.1556; neighbours 1 Co at 1.74 Å, 5 Li at 1.91–2.19 Å
O ×2 at 0.8440 0.0000 0.8843; neighbours 1 Mn at 1.81 Å, 2 Li at 1.99 Å, 2 Co at 2.15 Å
O ×2 at 0.6513 0.5000 0.0879; neighbours 1 Mn at 1.85 Å, 2 Co at 2.01 Å, 3 Li at 2.01–2.37 Å
O ×2 at 0.5569 0.0000 0.8933; neighbours 1 Co at 1.82 Å, 5 Li at 1.87–2.38 Å
O ×2 at 0.9479 0.0000 0.6614; neighbours 4 Li at 1.88–2.19 Å, 2 Co at 1.93 Å
O ×2 at 0.8394 0.5000 0.4348; neighbours 2 Mn at 1.87 Å, 3 Li at 2.00–2.25 Å
O ×2 at 0.7452 0.0000 0.2645; neighbours 3 Mn at 1.94–2.02 Å, 3 Li at 2.20–2.23 Å
Volume 85.5 Å³ per formula unit, formation energy -435 kcal/mol

### Li7Co3Mn2O12
Space group C2 (No. 5), 48 atoms in the conventional cell
Cell: a = 4.961 Å, b = 8.426 Å, c = 9.534 Å, β = 98.43 °
Li ×4 at 0.7160 0.1722 0.2256; neighbours 6 O at 1.92–2.45 Å
Li ×4 at 0.7472 0.8327 0.2279; neighbours 6 O at 1.94–2.25 Å
Li ×4 at 0.2191 0.9947 0.2253; neighbours 6 O at 1.91–2.44 Å
Li ×2 at 0.5000 0.3331 0.0000; neighbours 6 O at 2.03–2.07 Å
Mn ×2 at 0.5000 0.4974 0.5000; neighbours 6 O at 1.88–1.92 Å
Mn ×2 at 0.5000 0.8326 0.5000; neighbours 6 O at 1.93–2.13 Å
Co ×2 at 0.5000 0.0001 0.0000; neighbours 6 O at 1.90 Å
Co ×2 at 0.5000 0.1676 0.5000; neighbours 6 O at 1.92 Å
Co ×2 at 0.5000 0.6663 0.0000; neighbours 6 O at 1.90–1.91 Å
O ×4 at 0.6383 0.6638 0.3939; neighbours 2 Mn at 1.91 Å, 1 Co at 1.93 Å, 3 Li at 2.23–2.45 Å
O ×4 at 0.6471 0.1558 0.8882; neighbours 2 Co at 1.90 Å, 4 Li at 1.91–2.03 Å
O ×4 at 0.6012 0.3355 0.3822; neighbours 2 Mn at 1.88–2.13 Å, 1 Co at 1.92 Å, 3 Li at 2.12–2.17 Å
O ×4 at 0.6110 0.8331 0.8863; neighbours 2 Co at 1.90 Å, 4 Li at 1.94–2.07 Å
O ×4 at 0.6401 0.0018 0.3934; neighbours 1 Co at 1.92 Å, 2 Mn at 1.92–1.94 Å, 3 Li at 2.22–2.44 Å
O ×4 at 0.1469 0.0115 0.8885; neighbours 2 Co at 1.90–1.91 Å, 4 Li at 1.92–2.04 Å
Volume 197.1 Å³ per formula unit, formation energy -1045 kcal/mol